Relaxed crystal structure (computed, from a machine-learned potential, ±1.2 kcal/mol per atom)

### Tb4Co10Si
Space group P1 (No. 1), 30 atoms in the conventional cell
Cell: a = 4.380 Å, b = 9.498 Å, c = 11.779 Å, α = 89.28 °, β = 82.37 °, γ = 83.87 °
Tb ×1 at 0.6266 0.1306 0.1920; neighbours 13 Co at 2.81–3.81 Å, 2 Si at 2.89–3.06 Å, 6 Tb at 3.26–4.38 Å
Tb ×1 at 0.5697 0.8239 0.8052; neighbours 10 Co at 2.73–3.60 Å, 7 Tb at 3.30–4.38 Å
Tb ×1 at 0.8606 0.2897 0.6112; neighbours 10 Co at 2.79–3.90 Å, 2 Si at 2.93–3.17 Å, 6 Tb at 3.27–4.38 Å
Tb ×1 at 0.7116 0.6338 0.5516; neighbours 8 Co at 2.57–3.92 Å, 2 Si at 2.82–3.16 Å, 8 Tb at 3.24–4.38 Å
Tb ×1 at 0.4810 0.3712 0.3919; neighbours 7 Co at 2.68–3.48 Å, 9 Tb at 3.26–4.38 Å, 1 Si at 3.63 Å
Tb ×1 at 0.0871 0.6539 0.2965; neighbours 12 Co at 2.62–4.15 Å, 7 Tb at 3.24–4.38 Å
Tb ×1 at 0.7899 0.1474 0.8662; neighbours 8 Co at 2.80–3.41 Å, 2 Si at 2.84–3.00 Å, 8 Tb at 3.27–4.42 Å
Tb ×1 at 0.1207 0.8797 0.0515; neighbours 8 Co at 2.68–4.07 Å, 1 Si at 3.04 Å, 9 Tb at 3.30–4.42 Å
Co ×1 at 0.4377 0.4022 0.9862; neighbours 9 Co at 2.14–2.61 Å, 1 Si at 2.35 Å, 2 Tb at 2.99–3.62 Å
Co ×1 at 0.1074 0.5996 0.0781; neighbours 10 Co at 2.41–3.13 Å, 2 Tb at 2.62–2.68 Å
Co ×1 at 0.1724 0.6006 0.8719; neighbours 1 Si at 2.40 Å, 9 Co at 2.41–2.76 Å, 3 Tb at 2.92–3.38 Å
Co ×1 at 0.7256 0.4979 0.7978; neighbours 2 Si at 2.49–2.63 Å, 8 Co at 2.53–3.22 Å, 4 Tb at 2.93–3.41 Å
Co ×1 at 0.7819 0.0677 0.4573; neighbours 9 Co at 2.16–2.97 Å, 3 Tb at 2.88–3.32 Å
Co ×1 at 0.6090 0.4979 0.1608; neighbours 8 Co at 2.42–2.61 Å, 4 Tb at 2.89–3.50 Å
Co ×1 at 0.1113 0.3710 0.1783; neighbours 6 Co at 2.27–2.58 Å, 1 Si at 2.43 Å, 5 Tb at 3.03–3.48 Å
Co ×1 at 0.0968 0.8428 0.4833; neighbours 9 Co at 2.38–2.73 Å, 3 Tb at 2.78–3.35 Å
Co ×1 at 0.9276 0.4071 0.9812; neighbours 9 Co at 2.14–2.56 Å, 1 Si at 2.33 Å, 2 Tb at 2.98–3.81 Å
Co ×1 at 0.9759 0.9895 0.6494; neighbours 8 Co at 2.38–2.65 Å, 5 Tb at 2.88–3.92 Å
Co ×1 at 0.6319 0.6394 0.9881; neighbours 9 Co at 2.42–2.64 Å, 4 Tb at 2.78–4.07 Å
Co ×1 at 0.6012 0.8699 0.3642; neighbours 8 Co at 2.38–2.73 Å, 5 Tb at 2.83–4.07 Å
Co ×1 at 0.4003 0.1146 0.6847; neighbours 6 Co at 2.38–2.97 Å, 5 Tb at 2.79–3.18 Å
Co ×1 at 0.1284 0.9550 0.2952; neighbours 7 Co at 2.38–2.82 Å, 4 Tb at 2.88–3.01 Å
Co ×1 at 0.5256 0.8980 0.5804; neighbours 10 Co at 2.38–3.25 Å, 2 Tb at 2.57–2.76 Å
Co ×1 at 0.2822 0.0840 0.4704; neighbours 9 Co at 2.16–2.67 Å, 4 Tb at 2.91–3.90 Å
Co ×1 at 0.1279 0.7382 0.6807; neighbours 1 Si at 2.31 Å, 6 Co at 2.45–3.25 Å, 4 Tb at 2.73–2.88 Å
Co ×1 at 0.0477 0.2207 0.3293; neighbours 4 Co at 2.27–2.54 Å, 6 Tb at 2.68–4.15 Å
Co ×1 at 0.5958 0.7666 0.1742; neighbours 6 Co at 2.46–3.13 Å, 5 Tb at 2.79–3.48 Å
Co ×1 at 0.2700 0.3181 0.8107; neighbours 2 Si at 2.23–2.79 Å, 6 Co at 2.42–2.80 Å, 4 Tb at 2.80–3.25 Å
Si ×1 at 0.1974 0.1937 0.0271; neighbours 4 Co at 2.33–2.79 Å, 5 Tb at 2.84–3.06 Å
Si ×1 at 0.2485 0.4953 0.6844; neighbours 5 Co at 2.23–2.63 Å, 5 Tb at 2.82–3.63 Å
Volume 241.4 Å³ per formula unit, formation energy -17 kcal/mol